# Relaxed crystal structures (calculated, ±0.7 kcal/mol per atom)

KMo4AsO15
Space group P2_12_12_1 (No. 19), 84 atoms in the conventional cell
Cell: a = 8.068 Å, b = 11.839 Å, c = 12.654 Å
K ×4 at 0.5770 0.2555 0.3958; neighbours 10 O at 2.62–3.45 Å
Mo ×4 at 0.5062 0.9214 0.3859; neighbours 5 O at 1.69–2.06 Å
Mo ×4 at 0.7203 0.1448 0.0972; neighbours 6 O at 1.68–2.35 Å
Mo ×4 at 0.3124 0.1355 0.0719; neighbours 6 O at 1.68–2.28 Å
Mo ×4 at 0.0503 0.2182 0.3198; neighbours 6 O at 1.69–2.26 Å
As ×4 at 0.9308 0.9446 0.3512; neighbours 4 O at 1.67–1.69 Å
O ×4 at 0.7411 0.0032 0.0936; neighbours 1 Mo at 1.68 Å
O ×4 at 0.0622 0.0529 0.3372; neighbours 1 As at 1.67 Å, 1 Mo at 1.97 Å
O ×4 at 0.1744 0.1780 0.1700; neighbours 2 Mo at 1.74–2.20 Å
O ×4 at 0.8437 0.1840 0.2038; neighbours 2 Mo at 1.74–2.26 Å, 1 K at 3.35 Å
O ×4 at 0.0236 0.3657 0.2540; neighbours 1 As at 1.67 Å, 1 Mo at 1.95 Å
O ×4 at 0.7348 0.9893 0.3510; neighbours 1 As at 1.67 Å, 1 Mo at 2.06 Å, 1 K at 3.45 Å
O ×4 at 0.2329 0.2442 0.3805; neighbours 1 Mo at 1.69 Å, 2 K at 2.79–3.10 Å
O ×4 at 0.9066 0.2391 0.4161; neighbours 1 Mo at 1.70 Å, 2 K at 2.68–2.75 Å
O ×4 at 0.3029 0.9935 0.0739; neighbours 1 Mo at 1.68 Å, 1 K at 3.00 Å
O ×4 at 0.5077 0.1694 0.1555; neighbours 2 Mo at 1.89–1.94 Å, 1 K at 3.26 Å
O ×4 at 0.6434 0.8187 0.4751; neighbours 3 Mo at 1.94–2.28 Å
O ×4 at 0.3176 0.8358 0.4462; neighbours 3 Mo at 1.94–2.35 Å
O ×4 at 0.9711 0.8738 0.4641; neighbours 1 As at 1.69 Å, 2 Mo at 2.22–2.30 Å
O ×4 at 0.4582 0.9036 0.2568; neighbours 1 Mo at 1.69 Å, 1 K at 2.62 Å
O ×4 at 0.4414 0.0505 0.4246; neighbours 1 Mo at 1.69 Å, 1 K at 2.69 Å
Volume 302.2 Å³ per formula unit, formation energy -933 kcal/mol

SrCl2
Space group Fm-3m (No. 225), 12 atoms in the conventional cell
Cell: a = 6.930 Å
Sr ×4 at 0.0000 0.5000 0.5000; neighbours 8 Cl at 3.00 Å
Cl ×8 at 0.7500 0.2500 0.2500; neighbours 4 Sr at 3.00 Å
Volume 83.2 Å³ per formula unit, formation energy -200 kcal/mol

Al2W5O16
Space group I4/mmm (No. 139), 46 atoms in the conventional cell
Cell: a = 3.798 Å, c = 40.864 Å
Al ×4 at 0.0000 0.5000 0.7500; neighbours 6 O at 1.84–1.90 Å
W ×2 at 0.0000 0.0000 0.0000; neighbours 6 O at 1.90–1.98 Å
W ×4 at 0.0000 0.0000 0.9084; neighbours 6 O at 1.77–2.25 Å
W ×4 at 0.0000 0.0000 0.8115; neighbours 6 O at 1.71–2.37 Å
O ×4 at 0.0000 0.0000 0.9517; neighbours 2 W at 1.77–1.98 Å
O ×4 at 0.0000 0.0000 0.8533; neighbours 2 W at 1.71–2.25 Å
O ×4 at 0.0000 0.0000 0.7534; neighbours 4 Al at 1.90 Å, 1 W at 2.37 Å
O ×4 at 0.5000 0.0000 0.0000; neighbours 2 W at 1.90 Å
O ×8 at 0.5000 0.0000 0.9033; neighbours 2 W at 1.91 Å
O ×8 at 0.5000 0.0000 0.7949; neighbours 1 Al at 1.84 Å, 2 W at 2.02 Å
Volume 294.7 Å³ per formula unit, formation energy -1209 kcal/mol

YbS2
Space group P1 (No. 1), 6 atoms in the conventional cell
Cell: a = 4.843 Å, b = 5.249 Å, c = 5.425 Å, α = 103.01 °, β = 93.85 °, γ = 99.14 °
Yb ×1 at 0.4541 0.7516 0.1659; neighbours 7 S at 2.66–2.88 Å
Yb ×1 at 0.9450 0.4288 0.5194; neighbours 7 S at 2.62–2.94 Å
S ×1 at 0.4805 0.6181 0.6522; neighbours 4 Yb at 2.62–2.88 Å
S ×1 at 0.6089 0.2590 0.0819; neighbours 1 S at 2.08 Å, 3 Yb at 2.67–2.80 Å
S ×1 at 0.0156 0.2944 0.9745; neighbours 1 S at 2.08 Å, 3 Yb at 2.73–2.94 Å
S ×1 at 0.9959 0.8982 0.3560; neighbours 4 Yb at 2.66–2.78 Å
Volume 66.0 Å³ per formula unit, formation energy -111 kcal/mol